## Relaxed crystal structures (computed, from a machine-learned potential, ±0.05 eV/atom)

### Pr2Ni12P7
Space group P-6 (No. 174), 21 atoms in the conventional cell
Cell: a = 9.091 Å, c = 3.710 Å
Pr ×1 at 0.3333 0.6667 0.5000
Pr ×1 at 0.0000 0.0000 0.0000
Ni ×3 at 0.0404 0.2751 0.5000
Ni ×3 at 0.5439 0.0613 0.5000
Ni ×3 at 0.6187 0.9054 0.0000
Ni ×3 at 0.7834 0.2390 0.0000
P ×3 at 0.7753 0.0387 0.5000
P ×3 at 0.3717 0.9332 0.0000
P ×1 at 0.6667 0.3333 0.5000
Volume 265.6 Å³ per formula unit, formation energy -0.803 eV/atom
Same arrangement of atoms: Gd2Fe12P7

---

### PrNiP
Space group P6_3/mmc (No. 194), 12 atoms in the conventional cell
Cell: a = 3.981 Å, c = 15.849 Å
Pr ×2 at 0.0000 0.0000 0.0000
Pr ×2 at 0.0000 0.0000 0.7500
Ni ×4 at 0.6667 0.3333 0.8741
P ×4 at 0.6667 0.3333 0.3760
Volume 54.4 Å³ per formula unit, formation energy -1.277 eV/atom
Same arrangement of atoms: TbNiP, EuZnGe, NdNiP, SmNiP

---

### Pr9Ni26P12
Space group P-6m2 (No. 187), 47 atoms in the conventional cell
Cell: a = 14.349 Å, c = 3.850 Å
Pr ×3 at 0.5237 0.4763 0.5000
Pr ×3 at 0.2404 0.7596 0.5000
Pr ×3 at 0.9090 0.0910 0.0000
Ni ×3 at 0.1432 0.8568 0.0000
Ni ×3 at 0.7320 0.2680 0.5000
Ni ×3 at 0.6114 0.3886 0.0000
Ni ×3 at 0.4302 0.5698 0.0000
Ni ×6 at 0.7144 0.7190 0.5000
Ni ×6 at 0.4091 0.1209 0.0000
Ni ×1 at 0.0000 0.0000 0.5000
Ni ×1 at 0.3333 0.6667 0.0000
P ×3 at 0.8190 0.1810 0.5000
P ×6 at 0.3304 0.9420 0.0000
P ×3 at 0.0923 0.9077 0.5000
Volume 686.4 Å³ per formula unit, formation energy -0.848 eV/atom

---

### Pr25Ni49P33
Space group P-6m2 (No. 187), 107 atoms in the conventional cell
Cell: a = 22.185 Å, c = 3.907 Å
Pr ×6 at 0.7608 0.7022 0.5000
Pr ×3 at 0.5105 0.4895 0.0000
Pr ×3 at 0.7590 0.2410 0.5000
Pr ×6 at 0.3322 0.8457 0.0000
Pr ×1 at 0.3333 0.6667 0.0000
Pr ×3 at 0.1202 0.8798 0.5000
Pr ×3 at 0.9404 0.0596 0.5000
Ni ×6 at 0.4488 0.0850 0.5000
Ni ×6 at 0.5296 0.1671 0.0000
Ni ×6 at 0.6375 0.7301 0.5000
Ni ×3 at 0.8209 0.1791 0.0000
Ni ×3 at 0.7023 0.2977 0.0000
Ni ×3 at 0.2733 0.7267 0.5000
Ni ×3 at 0.6251 0.3749 0.5000
Ni ×1 at 0.0000 0.0000 0.0000
Ni ×6 at 0.3607 0.9967 0.0000
Ni ×3 at 0.1820 0.8180 0.0000
Ni ×3 at 0.4524 0.5476 0.5000
Ni ×6 at 0.8200 0.8207 0.0000
P ×3 at 0.5687 0.4313 0.5000
P ×3 at 0.0598 0.9402 0.0000
P ×3 at 0.8810 0.1190 0.0000
P ×3 at 0.2142 0.7858 0.5000
P ×6 at 0.7016 0.7615 0.0000
P ×6 at 0.4143 0.1178 0.0000
P ×3 at 0.3927 0.6073 0.5000
P ×6 at 0.3916 0.9629 0.5000
Volume 1665.1 Å³ per formula unit, formation energy -1.064 eV/atom

---

### Pr6Ni20P13
Space group P-6 (No. 174), 39 atoms in the conventional cell
Cell: a = 12.773 Å, c = 3.810 Å
Pr ×3 at 0.5185 0.1346 0.0000
Pr ×3 at 0.0521 0.8519 0.5000
Ni ×3 at 0.4208 0.8597 0.0000
Ni ×1 at 0.6667 0.3333 0.5000
Ni ×3 at 0.2549 0.7352 0.5000
Ni ×1 at 0.0000 0.0000 0.0000
Ni ×3 at 0.7465 0.1034 0.0000
Ni ×3 at 0.5751 0.9794 0.5000
Ni ×3 at 0.7681 0.6905 0.5000
Ni ×3 at 0.2556 0.9064 0.0000
P ×3 at 0.7193 0.1858 0.5000
P ×3 at 0.3745 0.9398 0.5000
P ×3 at 0.8532 0.8004 0.0000
P ×3 at 0.0998 0.7101 0.0000
P ×1 at 0.3333 0.6667 0.0000
Volume 538.3 Å³ per formula unit, formation energy -0.946 eV/atom
Same arrangement of atoms: Sm6Ni20As13, Ce6Ni20P13

---

### RhNiP
Space group P4/nmm (No. 129), 6 atoms in the conventional cell, origin choice 2
Cell: a = 3.470 Å, c = 5.862 Å
Ni ×2 at 0.2500 0.7500 0.0000
P ×2 at 0.2500 0.2500 0.7505
Rh ×2 at 0.2500 0.2500 0.3673
Volume 35.3 Å³ per formula unit, formation energy -0.685 eV/atom

---

### NiPS
Space group P2_13 (No. 198), 12 atoms in the conventional cell
Cell: a = 5.524 Å
Ni ×4 at 0.5042 0.5042 0.5042
P ×4 at 0.1115 0.1115 0.1115
S ×4 at 0.8886 0.8886 0.8886
Volume 42.1 Å³ per formula unit, formation energy -0.451 eV/atom
Same arrangement of atoms: RhSbS, PdAsS, CoSbS, CoPSe

---

### NiPS3
Space group C2/m (No. 12), 20 atoms in the conventional cell
Cell: a = 5.806 Å, b = 10.057 Å, c = 6.627 Å, β = 107.03 °
Ni ×4 at 0.5000 0.1669 0.5000
P ×4 at 0.5577 0.5000 0.6699
S ×8 at 0.2520 0.1704 0.7429
S ×4 at 0.7590 0.5000 0.2571
Volume 92.5 Å³ per formula unit, formation energy -0.422 eV/atom